# Relaxed crystal structures (computed, ±3 kJ/mol per atom)

### Gd2TiO5
Space group P2_1/c (No. 14), 32 atoms in the conventional cell
Cell: a = 9.393 Å, b = 7.072 Å, c = 6.860 Å, β = 96.71 °
Gd ×4 at 0.0294 0.1194 0.2304; neighbours 7 O at 2.25–2.58 Å
Gd ×4 at 0.3490 0.1455 0.9658; neighbours 7 O at 2.27–2.45 Å
Ti ×4 at 0.3013 0.6023 0.9686; neighbours 4 O at 1.78–1.85 Å
O ×4 at 0.1072 0.8574 0.4657; neighbours 1 Ti at 1.84 Å, 3 Gd at 2.43–2.58 Å
O ×4 at 0.1035 0.3802 0.4117; neighbours 4 Gd at 2.25–2.37 Å
O ×4 at 0.2797 0.0738 0.2680; neighbours 1 Ti at 1.85 Å, 3 Gd at 2.30–2.45 Å
O ×4 at 0.4029 0.6790 0.4782; neighbours 1 Ti at 1.81 Å, 2 Gd at 2.33–2.35 Å
O ×4 at 0.3663 0.4312 0.1476; neighbours 1 Ti at 1.78 Å, 2 Gd at 2.27–2.37 Å
Volume 113.1 Å³ per formula unit, formation energy -2814 kJ/mol

---

### Ba2LaCl7
Space group C2/c (No. 15), 40 atoms in the conventional cell
Cell: a = 16.220 Å, b = 7.997 Å, c = 9.956 Å, β = 123.58 °
Ba ×8 at 0.6891 0.9970 0.7848; neighbours 9 Cl at 3.06–3.36 Å
La ×4 at 0.5000 0.4911 0.7500; neighbours 9 Cl at 2.87–3.03 Å
Cl ×8 at 0.6963 0.3817 0.8600; neighbours 1 La at 2.87 Å, 3 Ba at 3.06–3.15 Å
Cl ×8 at 0.3669 0.2462 0.0261; neighbours 1 La at 2.95 Å, 3 Ba at 3.17–3.36 Å
Cl ×8 at 0.5882 0.6561 0.5826; neighbours 2 La at 3.03 Å, 2 Ba at 3.24–3.34 Å
Cl ×4 at 0.5000 0.8774 0.2500; neighbours 1 La at 2.95 Å, 2 Ba at 3.06 Å
Volume 268.9 Å³ per formula unit, formation energy -2785 kJ/mol

---

### NaO2
Space group Pnma (No. 62), 24 atoms in the conventional cell
Cell: a = 6.669 Å, b = 5.296 Å, c = 8.341 Å
Na ×4 at 0.4444 0.7500 0.6161; neighbours 8 O at 2.35–2.41 Å
Na ×4 at 0.9771 0.7500 0.3654; neighbours 8 O at 2.40–2.49 Å
O ×8 at 0.2503 0.9624 0.9574; neighbours 1 O at 1.34 Å, 4 Na at 2.40–2.49 Å
O ×8 at 0.7374 0.9688 0.7025; neighbours 1 O at 1.34 Å, 4 Na at 2.35–2.48 Å
Volume 36.8 Å³ per formula unit, formation energy -260 kJ/mol


# Relaxed crystal structure (±0.7 kcal/mol per atom)

### Mn8O13F3
Space group P1 (No. 1), 24 atoms in the conventional cell
Cell: a = 4.386 Å, b = 5.381 Å, c = 9.731 Å, α = 89.73 °, β = 89.58 °, γ = 88.79 °
Mn ×1 at 0.9945 0.8432 0.6261
Mn ×1 at 0.0112 0.1482 0.3755
Mn ×1 at 0.0098 0.8488 0.1244
Mn ×1 at 0.9794 0.1316 0.8784
Mn ×1 at 0.4971 0.6566 0.8766
Mn ×1 at 0.5079 0.6483 0.3740
Mn ×1 at 0.4816 0.3688 0.1213
Mn ×1 at 0.5312 0.3664 0.6230
O ×1 at 0.7762 0.8894 0.4576
O ×1 at 0.7743 0.8917 0.9682
O ×1 at 0.7651 0.1141 0.7116
O ×1 at 0.7329 0.6099 0.2060
O ×1 at 0.7490 0.3967 0.4643
O ×1 at 0.7236 0.6035 0.7144
O ×1 at 0.7131 0.3814 0.9589
O ×1 at 0.2512 0.6145 0.0402
O ×1 at 0.2804 0.3902 0.2903
O ×1 at 0.2832 0.6126 0.5379
O ×1 at 0.2367 0.8849 0.2864
O ×1 at 0.2197 0.1161 0.0419
O ×1 at 0.2190 0.8824 0.7919
F ×1 at 0.7424 0.1112 0.2003
F ×1 at 0.2465 0.3688 0.7829
F ×1 at 0.2739 0.1206 0.5480
Volume 229.6 Å³ per formula unit, formation energy -1092 kcal/mol